Relaxed crystal structures (computed, from a machine-learned potential, ±0.03 eV/atom)

Sr4Ca4Mn7FeO24
Space group P1 (No. 1), 40 atoms in the conventional cell
Cell: a = 7.519 Å, b = 7.522 Å, c = 7.531 Å, α = 89.96 °, β = 89.95 °, γ = 89.99 °
Sr ×1 at 0.2482 0.7509 0.2503; neighbours 12 O at 2.46–2.93 Å
Sr ×1 at 0.2503 0.2505 0.2374; neighbours 12 O at 2.48–3.05 Å
Sr ×1 at 0.2504 0.2497 0.7390; neighbours 12 O at 2.47–3.03 Å
Sr ×1 at 0.7501 0.7498 0.7626; neighbours 12 O at 2.48–3.05 Å
Ca ×1 at 0.7473 0.7501 0.2682; neighbours 12 O at 2.39–3.06 Å
Ca ×1 at 0.7521 0.2492 0.2485; neighbours 12 O at 2.36–2.89 Å
Ca ×1 at 0.2491 0.7503 0.7520; neighbours 12 O at 2.34–2.96 Å
Ca ×1 at 0.7517 0.2492 0.7441; neighbours 12 O at 2.37–3.07 Å
Mn ×1 at 0.9972 0.5006 0.0005; neighbours 6 O at 1.89–1.92 Å
Mn ×1 at 0.5028 0.9997 0.0002; neighbours 6 O at 1.88–1.91 Å
Mn ×1 at 0.5027 0.5005 0.0004; neighbours 6 O at 1.89–1.91 Å
Mn ×1 at 0.9984 0.0004 0.5004; neighbours 6 O at 1.89–1.92 Å
Mn ×1 at 0.9981 0.4995 0.5003; neighbours 6 O at 1.89–1.92 Å
Mn ×1 at 0.5017 0.0005 0.5003; neighbours 6 O at 1.89–1.92 Å
Mn ×1 at 0.5016 0.4994 0.5004; neighbours 6 O at 1.89–1.92 Å
Fe ×1 at 0.9976 0.9996 0.0004; neighbours 6 O at 1.89–1.92 Å
O ×1 at 0.0157 0.9874 0.2506; neighbours 1 Mn at 1.89 Å, 1 Fe at 1.89 Å, 2 Sr at 2.49–2.65 Å, 2 Ca at 2.70–2.79 Å
O ×1 at 0.0203 0.5135 0.2498; neighbours 2 Mn at 1.89 Å, 2 Sr at 2.48–2.63 Å, 2 Ca at 2.72–2.83 Å
O ×1 at 0.4833 0.9799 0.2507; neighbours 2 Mn at 1.89 Å, 2 Sr at 2.47–2.69 Å, 2 Ca at 2.64–2.86 Å
O ×1 at 0.4801 0.5202 0.2502; neighbours 2 Mn at 1.89 Å, 2 Sr at 2.46–2.67 Å, 2 Ca at 2.65–2.89 Å
O ×1 at 0.9735 0.0187 0.7491; neighbours 1 Mn at 1.89 Å, 1 Fe at 1.91 Å, 2 Ca at 2.41–2.89 Å, 2 Sr at 2.63–2.71 Å
O ×1 at 0.9694 0.4800 0.7493; neighbours 2 Mn at 1.89–1.91 Å, 2 Ca at 2.39–2.93 Å, 2 Sr at 2.62–2.73 Å
O ×1 at 0.5284 0.0249 0.7502; neighbours 2 Mn at 1.90 Å, 2 Ca at 2.38–2.95 Å, 2 Sr at 2.66–2.69 Å
O ×1 at 0.5312 0.4749 0.7501; neighbours 2 Mn at 1.90 Å, 2 Ca at 2.37–2.96 Å, 2 Sr at 2.65–2.71 Å
O ×1 at 0.2513 0.0241 0.9811; neighbours 1 Mn at 1.91 Å, 1 Fe at 1.92 Å, 3 Sr at 2.49–2.89 Å, 1 Ca at 2.69 Å
O ×1 at 0.2505 0.4744 0.9774; neighbours 2 Mn at 1.91 Å, 3 Sr at 2.47–2.93 Å, 1 Ca at 2.68 Å
O ×1 at 0.7488 0.9640 0.0293; neighbours 1 Mn at 1.88 Å, 1 Fe at 1.90 Å, 3 Ca at 2.41–3.03 Å, 1 Sr at 2.58 Å
O ×1 at 0.7498 0.5370 0.0322; neighbours 2 Mn at 1.89 Å, 3 Ca at 2.39–3.07 Å, 1 Sr at 2.59 Å
O ×1 at 0.2502 0.9698 0.5271; neighbours 2 Mn at 1.92 Å, 1 Ca at 2.36 Å, 3 Sr at 2.64–3.04 Å
O ×1 at 0.2500 0.5302 0.5295; neighbours 2 Mn at 1.92 Å, 1 Ca at 2.36 Å, 3 Sr at 2.63–3.05 Å
O ×1 at 0.7496 0.0315 0.4749; neighbours 2 Mn at 1.89 Å, 3 Ca at 2.36–2.63 Å, 1 Sr at 3.03 Å
O ×1 at 0.7498 0.4693 0.4710; neighbours 2 Mn at 1.89 Å, 3 Ca at 2.36–2.64 Å, 1 Sr at 3.05 Å
O ×1 at 0.0304 0.7487 0.9763; neighbours 1 Mn at 1.89 Å, 1 Fe at 1.91 Å, 2 Ca at 2.36–3.06 Å, 2 Sr at 2.64–2.65 Å
O ×1 at 0.9641 0.2512 0.0143; neighbours 1 Mn at 1.90 Å, 1 Fe at 1.91 Å, 2 Ca at 2.38–2.59 Å, 2 Sr at 2.73–2.99 Å
O ×1 at 0.4688 0.7497 0.9715; neighbours 2 Mn at 1.90 Å, 2 Ca at 2.34–3.06 Å, 2 Sr at 2.64–2.67 Å
O ×1 at 0.5365 0.2503 0.0218; neighbours 2 Mn at 1.91 Å, 2 Ca at 2.36–2.64 Å, 2 Sr at 2.69–3.03 Å
O ×1 at 0.9683 0.7497 0.5098; neighbours 2 Mn at 1.90 Å, 2 Ca at 2.46–2.79 Å, 2 Sr at 2.51–2.87 Å
O ×1 at 0.0262 0.2503 0.4836; neighbours 2 Mn at 1.89 Å, 2 Sr at 2.50–2.56 Å, 2 Ca at 2.72–2.85 Å
O ×1 at 0.5307 0.7500 0.5163; neighbours 2 Mn at 1.90 Å, 2 Ca at 2.48–2.76 Å, 2 Sr at 2.48–2.92 Å
O ×1 at 0.4734 0.2501 0.4792; neighbours 2 Mn at 1.89 Å, 2 Sr at 2.48–2.58 Å, 2 Ca at 2.72–2.89 Å
Volume 425.9 Å³ per formula unit, formation energy −2.476 eV/atom

Sr2Ca6Mn5Fe3O24
Space group Amm2 (No. 38), 80 atoms in the conventional cell
Cell: a = 7.523 Å, b = 10.610 Å, c = 10.610 Å
Sr ×4 at 0.2506 0.5000 0.2498; neighbours 12 O at 2.68 Å
Ca ×8 at 0.2520 0.2508 0.0002; neighbours 12 O at 2.61–2.68 Å
Ca ×4 at 0.2521 0.5000 0.7510; neighbours 12 O at 2.60–2.66 Å
Mn ×2 at 0.0000 0.5000 0.9988; neighbours 6 O at 1.86–1.88 Å
Mn ×2 at 0.5000 0.5000 0.5017; neighbours 6 O at 1.86–1.89 Å
Mn ×4 at 0.5000 0.7485 0.7501; neighbours 6 O at 1.86–1.89 Å
Mn ×2 at 0.5000 0.5000 0.9987; neighbours 6 O at 1.87–1.88 Å
Fe ×2 at 0.0000 0.5000 0.5018; neighbours 6 O at 1.86–1.89 Å
Fe ×4 at 0.0000 0.7484 0.7502; neighbours 6 O at 1.86–1.89 Å
O ×4 at 0.2501 0.5000 0.5033; neighbours 1 Mn at 1.88 Å, 1 Fe at 1.88 Å, 3 Ca at 2.63–2.66 Å, 1 Sr at 2.69 Å
O ×8 at 0.2508 0.7467 0.7498; neighbours 1 Mn at 1.87 Å, 1 Fe at 1.89 Å, 3 Ca at 2.62–2.66 Å, 1 Sr at 2.69 Å
O ×4 at 0.2504 0.5000 0.9963; neighbours 2 Mn at 1.88 Å, 3 Ca at 2.60–2.64 Å, 1 Sr at 2.69 Å
O ×4 at 0.0000 0.1272 0.8776; neighbours 2 Fe at 1.89 Å, 2 Ca at 2.65 Å, 2 Sr at 2.69 Å
O ×4 at 0.0000 0.3724 0.1221; neighbours 1 Mn at 1.88 Å, 1 Fe at 1.89 Å, 2 Ca at 2.63 Å, 2 Sr at 2.69 Å
O ×4 at 0.0000 0.3761 0.6256; neighbours 2 Fe at 1.86 Å, 4 Ca at 2.66–2.68 Å
O ×4 at 0.0000 0.6239 0.8741; neighbours 1 Fe at 1.86 Å, 1 Mn at 1.86 Å, 4 Ca at 2.65–2.67 Å
O ×4 at 0.5000 0.1278 0.8778; neighbours 2 Mn at 1.89 Å, 2 Ca at 2.62 Å, 2 Sr at 2.68 Å
O ×4 at 0.5000 0.3722 0.1218; neighbours 2 Mn at 1.88 Å, 2 Ca at 2.61 Å, 2 Sr at 2.68 Å
O ×4 at 0.5000 0.3759 0.6258; neighbours 2 Mn at 1.86 Å, 4 Ca at 2.64–2.66 Å
O ×4 at 0.5000 0.6239 0.8740; neighbours 2 Mn at 1.86 Å, 4 Ca at 2.63–2.65 Å
Volume 423.5 Å³ per formula unit, formation energy −2.378 eV/atom

Sr6Ca2Mn3Fe5O24
Space group P2 (No. 3), 40 atoms in the conventional cell
Cell: a = 7.589 Å, b = 7.584 Å, c = 7.601 Å, β = 90.01 °
Sr ×2 at 0.2499 0.7499 0.7489; neighbours 12 O at 2.68–2.70 Å
Sr ×2 at 0.2498 0.7498 0.2513; neighbours 12 O at 2.68–2.71 Å
Sr ×2 at 0.2499 0.2502 0.2511; neighbours 12 O at 2.67–2.69 Å
Ca ×2 at 0.2492 0.2509 0.7458; neighbours 12 O at 2.62–2.71 Å
Mn ×1 at 0.5000 0.4988 0.5000; neighbours 6 O at 1.88–1.90 Å
Mn ×1 at 0.0000 0.0015 0.5000; neighbours 6 O at 1.89–1.91 Å
Mn ×1 at 0.0000 0.4989 0.5000; neighbours 6 O at 1.89 Å
Fe ×1 at 0.5000 0.0018 0.0000; neighbours 6 O at 1.87–1.90 Å
Fe ×1 at 0.5000 0.0014 0.5000; neighbours 6 O at 1.89–1.93 Å
Fe ×1 at 0.5000 0.4986 0.0000; neighbours 6 O at 1.90–1.92 Å
Fe ×1 at 0.0000 0.0015 0.0000; neighbours 6 O at 1.88–1.91 Å
Fe ×1 at 0.0000 0.4985 0.0000; neighbours 6 O at 1.88–1.91 Å
O ×2 at 0.2514 0.0027 0.9990; neighbours 2 Fe at 1.89–1.91 Å, 3 Sr at 2.68–2.71 Å, 1 Ca at 2.69 Å
O ×2 at 0.2486 0.0031 0.5016; neighbours 1 Mn at 1.89 Å, 1 Fe at 1.91 Å, 1 Ca at 2.64 Å, 3 Sr at 2.67–2.70 Å
O ×2 at 0.2499 0.4972 0.9986; neighbours 2 Fe at 1.90 Å, 1 Ca at 2.68 Å, 3 Sr at 2.68–2.71 Å
O ×2 at 0.2496 0.4962 0.5022; neighbours 2 Mn at 1.89 Å, 1 Ca at 2.62 Å, 3 Sr at 2.67–2.71 Å
O ×1 at 0.5000 0.7513 0.0000; neighbours 2 Fe at 1.90–1.92 Å, 4 Sr at 2.69 Å
O ×1 at 0.5000 0.7486 0.5000; neighbours 1 Mn at 1.89 Å, 1 Fe at 1.92 Å, 4 Sr at 2.68 Å
O ×1 at 0.5000 0.2487 0.0000; neighbours 2 Fe at 1.87–1.90 Å, 2 Sr at 2.69 Å, 2 Ca at 2.71 Å
O ×1 at 0.5000 0.2513 0.5000; neighbours 1 Mn at 1.88 Å, 1 Fe at 1.89 Å, 2 Ca at 2.67 Å, 2 Sr at 2.68 Å
O ×1 at 0.0000 0.7499 0.0000; neighbours 2 Fe at 1.91 Å, 4 Sr at 2.69 Å
O ×1 at 0.0000 0.7494 0.5000; neighbours 2 Mn at 1.90 Å, 4 Sr at 2.68 Å
O ×1 at 0.0000 0.2501 0.0000; neighbours 2 Fe at 1.88 Å, 2 Sr at 2.69 Å, 2 Ca at 2.70 Å
O ×1 at 0.0000 0.2502 0.5000; neighbours 2 Mn at 1.89 Å, 2 Ca at 2.66 Å, 2 Sr at 2.68 Å
O ×2 at 0.4981 0.0030 0.7534; neighbours 2 Fe at 1.87–1.93 Å, 1 Ca at 2.67 Å, 3 Sr at 2.68–2.71 Å
O ×2 at 0.4982 0.4967 0.7496; neighbours 1 Mn at 1.90 Å, 1 Fe at 1.90 Å, 1 Ca at 2.65 Å, 3 Sr at 2.67–2.71 Å
O ×2 at 0.0022 0.0032 0.7497; neighbours 1 Mn at 1.90 Å, 1 Fe at 1.90 Å, 1 Ca at 2.65 Å, 3 Sr at 2.68–2.71 Å
O ×2 at 0.0019 0.4966 0.7494; neighbours 1 Mn at 1.90 Å, 1 Fe at 1.90 Å, 1 Ca at 2.65 Å, 3 Sr at 2.67–2.71 Å
Volume 437.5 Å³ per formula unit, formation energy −2.335 eV/atom

Sr7CaMn3Fe5O20
Space group P1 (No. 1), 144 atoms in the conventional cell
Cell: a = 10.970 Å, b = 11.090 Å, c = 17.471 Å, α = 108.37 °, β = 108.14 °, γ = 90.17 °
Sr: neighbours 9 O at 2.40–3.25 Å
Ca: neighbours 8 O at 2.31–3.10 Å
Mn: neighbours 4 O at 1.83–1.98 Å
Fe: neighbours 4 to 6 O at 1.85–2.34 Å
O: neighbours 0 to 2 Fe at 1.85–2.34 Å, 1 to 4 Sr at 2.40–3.25 Å, 0 to 2 Ca at 2.31–3.10 Å, 0 to 2 Mn at 1.83–1.98 Å
Volume 476.2 Å³ per formula unit, formation energy −2.470 eV/atom

Sr3CaMn2FeO10
Space group I4mm (No. 107), 34 atoms in the conventional cell
Cell: a = 3.782 Å, c = 27.416 Å
Sr ×2 at 0.0000 0.0000 0.2982; neighbours 9 O at 2.49–2.68 Å
Sr ×2 at 0.5000 0.5000 0.2004; neighbours 9 O at 2.50–2.68 Å
Sr ×2 at 0.0000 0.0000 0.4325; neighbours 12 O at 2.67–2.70 Å
Ca ×2 at 0.5000 0.5000 0.0682; neighbours 12 O at 2.61–2.67 Å
Mn ×2 at 0.5000 0.5000 0.3608; neighbours 6 O at 1.89–1.95 Å
Mn ×2 at 0.0000 0.0000 0.1382; neighbours 6 O at 1.89 Å
Fe ×2 at 0.0000 0.0000 0.0013; neighbours 6 O at 1.86–1.90 Å
O ×4 at 0.0000 0.5000 0.3623; neighbours 2 Mn at 1.89 Å, 4 Sr at 2.58–2.70 Å
O ×4 at 0.5000 0.0000 0.1357; neighbours 2 Mn at 1.89 Å, 2 Sr at 2.59 Å, 2 Ca at 2.65 Å
O ×4 at 0.0000 0.5000 0.0023; neighbours 2 Fe at 1.89 Å, 2 Ca at 2.61 Å, 2 Sr at 2.69 Å
O ×2 at 0.5000 0.5000 0.2915; neighbours 1 Mn at 1.90 Å, 5 Sr at 2.50–2.68 Å
O ×2 at 0.0000 0.0000 0.2074; neighbours 1 Mn at 1.90 Å, 5 Sr at 2.49–2.68 Å
O ×2 at 0.5000 0.5000 0.4320; neighbours 1 Fe at 1.90 Å, 1 Mn at 1.95 Å, 4 Sr at 2.67 Å
O ×2 at 0.0000 0.0000 0.0690; neighbours 1 Fe at 1.86 Å, 1 Mn at 1.90 Å, 4 Ca at 2.67 Å
Volume 196.1 Å³ per formula unit, formation energy −2.525 eV/atom

Sr4Ca4Mn5Fe3O24
Space group P1 (No. 1), 40 atoms in the conventional cell
Cell: a = 7.523 Å, b = 7.539 Å, c = 7.561 Å, α = 90.01 °, β = 90.04 °, γ = 90.02 °
Sr ×1 at 0.7515 0.2501 0.2471; neighbours 12 O at 2.44–2.97 Å
Sr ×1 at 0.2505 0.2504 0.2586; neighbours 12 O at 2.55–2.93 Å
Sr ×1 at 0.2510 0.2500 0.7583; neighbours 12 O at 2.46–2.96 Å
Sr ×1 at 0.7495 0.7496 0.7433; neighbours 12 O at 2.54–2.84 Å
Ca ×1 at 0.7465 0.7498 0.2363; neighbours 12 O at 2.39–3.08 Å
Ca ×1 at 0.2481 0.7502 0.2563; neighbours 12 O at 2.37–2.89 Å
Ca ×1 at 0.7521 0.2496 0.7459; neighbours 12 O at 2.37–3.01 Å
Ca ×1 at 0.2486 0.7497 0.7554; neighbours 12 O at 2.35–2.98 Å
Mn ×1 at 0.4999 0.5016 0.9993; neighbours 6 O at 1.88–1.92 Å
Mn ×1 at 0.9997 0.9973 0.5003; neighbours 6 O at 1.89–1.92 Å
Mn ×1 at 0.5001 0.9974 0.5006; neighbours 6 O at 1.89–1.92 Å
Mn ×1 at 0.9997 0.5026 0.5004; neighbours 6 O at 1.89–1.92 Å
Mn ×1 at 0.5001 0.5024 0.5007; neighbours 6 O at 1.90–1.92 Å
Fe ×1 at 1.0000 0.9981 0.9995; neighbours 6 O at 1.87–1.92 Å
Fe ×1 at 0.4998 0.9982 0.9994; neighbours 6 O at 1.89–1.93 Å
Fe ×1 at 0.0001 0.5015 0.9996; neighbours 6 O at 1.89–1.92 Å
O ×1 at 0.0237 0.9779 0.2509; neighbours 1 Mn at 1.90 Å, 1 Fe at 1.92 Å, 2 Ca at 2.41–2.70 Å, 2 Sr at 2.67–2.90 Å
O ×1 at 0.4774 0.9705 0.2518; neighbours 1 Mn at 1.90 Å, 1 Fe at 1.93 Å, 2 Ca at 2.39–2.62 Å, 2 Sr at 2.71–2.95 Å
O ×1 at 0.0258 0.5214 0.2520; neighbours 1 Mn at 1.89 Å, 1 Fe at 1.92 Å, 2 Ca at 2.40–2.72 Å, 2 Sr at 2.65–2.91 Å
O ×1 at 0.4739 0.5303 0.2505; neighbours 2 Mn at 1.91 Å, 2 Ca at 2.37–2.64 Å, 2 Sr at 2.70–2.97 Å
O ×1 at 0.9729 0.0189 0.7492; neighbours 1 Mn at 1.90 Å, 1 Fe at 1.91 Å, 2 Ca at 2.41–2.90 Å, 2 Sr at 2.64–2.72 Å
O ×1 at 0.5280 0.0256 0.7477; neighbours 1 Mn at 1.89 Å, 1 Fe at 1.93 Å, 2 Ca at 2.39–2.96 Å, 2 Sr at 2.67–2.69 Å
O ×1 at 0.9710 0.4814 0.7482; neighbours 1 Mn at 1.89 Å, 1 Fe at 1.92 Å, 2 Ca at 2.40–2.91 Å, 2 Sr at 2.62–2.74 Å
O ×1 at 0.5311 0.4734 0.7493; neighbours 2 Mn at 1.91 Å, 2 Ca at 2.37–2.98 Å, 2 Sr at 2.65–2.70 Å
O ×1 at 0.0063 0.2491 0.0148; neighbours 2 Fe at 1.90 Å, 3 Sr at 2.60–2.67 Å, 1 Ca at 2.79 Å
O ×1 at 0.4923 0.2509 0.0219; neighbours 1 Mn at 1.90 Å, 1 Fe at 1.91 Å, 3 Sr at 2.55–2.70 Å, 1 Ca at 2.86 Å
O ×1 at 0.9958 0.7511 0.9825; neighbours 2 Fe at 1.87–1.89 Å, 3 Ca at 2.56–2.81 Å, 1 Sr at 2.59 Å
O ×1 at 0.5039 0.7493 0.9731; neighbours 1 Mn at 1.88 Å, 1 Fe at 1.89 Å, 3 Ca at 2.53–2.88 Å, 1 Sr at 2.54 Å
O ×1 at 0.9717 0.2497 0.4876; neighbours 2 Mn at 1.92 Å, 3 Sr at 2.46–2.93 Å, 1 Ca at 2.56 Å
O ×1 at 0.5268 0.2504 0.4799; neighbours 2 Mn at 1.92 Å, 3 Sr at 2.44–2.96 Å, 1 Ca at 2.63 Å
O ×1 at 0.0360 0.7501 0.5246; neighbours 2 Mn at 1.89 Å, 3 Ca at 2.37–3.08 Å, 1 Sr at 2.72 Å
O ×1 at 0.4658 0.7497 0.5316; neighbours 2 Mn at 1.90 Å, 3 Ca at 2.35–3.07 Å, 1 Sr at 2.67 Å
O ×1 at 0.7501 0.9993 0.0226; neighbours 2 Fe at 1.89 Å, 2 Ca at 2.48–2.82 Å, 2 Sr at 2.54–2.83 Å
O ×1 at 0.2497 0.9882 0.9763; neighbours 2 Fe at 1.89 Å, 2 Ca at 2.45–2.78 Å, 2 Sr at 2.57–2.91 Å
O ×1 at 0.7492 0.5019 0.0265; neighbours 1 Mn at 1.89 Å, 1 Fe at 1.90 Å, 2 Ca at 2.45–2.85 Å, 2 Sr at 2.53–2.84 Å
O ×1 at 0.2506 0.5127 0.9726; neighbours 1 Mn at 1.89 Å, 1 Fe at 1.90 Å, 2 Ca at 2.43–2.79 Å, 2 Sr at 2.56–2.93 Å
O ×1 at 0.7505 0.9638 0.4712; neighbours 2 Mn at 1.90 Å, 2 Ca at 2.40–2.99 Å, 2 Sr at 2.62–2.74 Å
O ×1 at 0.2501 0.0248 0.5212; neighbours 2 Mn at 1.90 Å, 2 Sr at 2.47–2.61 Å, 2 Ca at 2.73–2.88 Å
O ×1 at 0.7499 0.5362 0.4694; neighbours 2 Mn at 1.91 Å, 2 Ca at 2.39–3.01 Å, 2 Sr at 2.62–2.73 Å
O ×1 at 0.2506 0.4754 0.5236; neighbours 2 Mn at 1.90 Å, 2 Sr at 2.46–2.63 Å, 2 Ca at 2.71–2.89 Å
Volume 428.9 Å³ per formula unit, formation energy −2.403 eV/atom